Crystal structures (computed, from a machine-learned potential, ±3 kJ/mol per atom)

### Zn3Bi2P2O12
Space group P1 (No. 1), 38 atoms in the conventional cell
Cell: a = 4.994 Å, b = 8.222 Å, c = 11.908 Å, α = 89.02 °, β = 88.81 °, γ = 89.65 °
Zn ×1 at 0.9892 0.6440 0.9561; neighbours 5 O at 1.96–2.09 Å
Zn ×1 at 0.5261 0.8285 0.6141; neighbours 5 O at 1.95–2.11 Å
Zn ×1 at 0.5159 0.2750 0.1021; neighbours 4 O at 1.94–2.13 Å
Zn ×1 at 0.0127 0.8594 0.4664; neighbours 5 O at 1.98–2.09 Å
Zn ×1 at 0.9634 0.1802 0.3669; neighbours 5 O at 1.94–2.17 Å
Zn ×1 at 0.9986 0.2966 0.8887; neighbours 5 O at 2.03–2.13 Å
Bi ×1 at 0.5089 0.9661 0.8828; neighbours 7 O at 2.15–2.82 Å
Bi ×1 at 0.5364 0.5615 0.3795; neighbours 7 O at 2.16–2.80 Å
Bi ×1 at 0.0323 0.4907 0.6196; neighbours 6 O at 2.11–2.53 Å
Bi ×1 at 0.9951 0.9914 0.0969; neighbours 6 O at 2.17–2.89 Å
P ×1 at 0.4737 0.9627 0.3083; neighbours 4 O at 1.52–1.55 Å
P ×1 at 0.0283 0.0423 0.6953; neighbours 4 O at 1.52–1.56 Å
P ×1 at 0.4953 0.5394 0.7995; neighbours 4 O at 1.53–1.55 Å
P ×1 at 0.0067 0.4498 0.1887; neighbours 4 O at 1.52–1.56 Å
O ×1 at 0.1308 0.3647 0.4718; neighbours 1 O at 1.55 Å, 2 Bi at 2.11–2.80 Å, 1 Zn at 2.17 Å
O ×1 at 0.2652 0.0263 0.3956; neighbours 1 P at 1.55 Å, 2 Zn at 1.99–2.03 Å
O ×1 at 0.7418 0.1624 0.9886; neighbours 2 Zn at 1.98–2.05 Å, 2 Bi at 2.29–2.39 Å
O ×1 at 0.9225 0.5772 0.2757; neighbours 1 P at 1.54 Å, 1 Bi at 2.27 Å
O ×1 at 0.3226 0.0186 0.6628; neighbours 1 P at 1.52 Å, 1 Zn at 1.95 Å, 1 Bi at 2.82 Å
O ×1 at 0.2766 0.4925 0.8861; neighbours 1 P at 1.53 Å, 2 Zn at 2.07–2.13 Å
O ×1 at 0.3139 0.4351 0.1866; neighbours 1 P at 1.54 Å, 1 Zn at 1.94 Å, 1 Bi at 2.79 Å
O ×1 at 0.8818 0.2819 0.2233; neighbours 1 P at 1.56 Å, 1 Zn at 1.94 Å, 1 Bi at 2.89 Å
O ×1 at 0.4568 0.4492 0.6895; neighbours 1 P at 1.53 Å, 1 Bi at 2.31 Å
O ×1 at 0.8559 0.9868 0.5964; neighbours 1 P at 1.55 Å, 2 Zn at 2.03–2.11 Å
O ×1 at 0.2344 0.1665 0.9950; neighbours 2 Zn at 2.03–2.13 Å, 2 Bi at 2.21–2.52 Å
O ×1 at 0.2357 0.8212 0.0005; neighbours 1 Zn at 2.00 Å, 2 Bi at 2.17–2.26 Å
O ×1 at 0.8917 0.4826 0.0731; neighbours 1 P at 1.52 Å, 1 Zn at 1.96 Å
O ×1 at 0.7741 0.5019 0.8460; neighbours 1 P at 1.54 Å, 2 Zn at 2.08 Å
O ×1 at 0.9807 0.2235 0.7261; neighbours 1 P at 1.56 Å, 1 Zn at 2.04 Å, 1 Bi at 2.53 Å
O ×1 at 0.8226 0.3414 0.4734; neighbours 1 O at 1.55 Å, 1 Zn at 1.97 Å, 2 Bi at 2.41–2.56 Å
O ×1 at 0.7339 0.8223 0.0007; neighbours 1 Zn at 2.01 Å, 2 Bi at 2.15–2.26 Å
O ×1 at 0.7536 0.6847 0.5073; neighbours 2 Zn at 1.99–2.07 Å, 2 Bi at 2.16–2.50 Å
O ×1 at 0.2625 0.6924 0.5257; neighbours 2 Zn at 1.98–2.05 Å, 2 Bi at 2.29–2.45 Å
O ×1 at 0.4494 0.0591 0.1989; neighbours 1 P at 1.52 Å, 1 Zn at 2.12 Å, 1 Bi at 2.66 Å
O ×1 at 0.4186 0.7830 0.2888; neighbours 1 P at 1.53 Å, 1 Bi at 2.19 Å
O ×1 at 0.7559 0.9786 0.3557; neighbours 1 P at 1.54 Å, 2 Zn at 1.97–2.09 Å
O ×1 at 0.9537 0.9413 0.8007; neighbours 1 P at 1.53 Å, 1 Bi at 2.42 Å
O ×1 at 0.4828 0.7237 0.7713; neighbours 1 P at 1.55 Å, 1 Zn at 2.05 Å, 1 Bi at 2.42 Å
Volume 244.4 Å³ per formula unit, formation energy -3244 kJ/mol

### PbBi12O19
Space group R3 (No. 146), 96 atoms in the conventional cell
Cell: a = 14.593 Å, c = 8.618 Å
Bi ×9 at 0.5019 0.6467 0.3313; neighbours 4 O at 2.06–2.35 Å
Bi ×9 at 0.8209 0.4715 0.6657; neighbours 5 O at 2.05–2.81 Å
Bi ×9 at 0.9647 0.7315 0.8824; neighbours 5 O at 2.08–2.91 Å
Bi ×9 at 0.5430 0.6140 0.7586; neighbours 5 O at 2.09–2.79 Å
Pb ×3 at 0.3333 0.6667 0.6168; neighbours 3 O at 2.18 Å
O ×3 at 0.0000 0.0000 0.3942; neighbours 3 Bi at 2.21 Å
O ×9 at 0.8264 0.5377 0.9145; neighbours 3 Bi at 2.06–2.54 Å
O ×9 at 0.6173 0.6080 0.2677; neighbours 3 Bi at 2.09–2.79 Å
O ×9 at 0.5451 0.7101 0.0763; neighbours 3 Bi at 2.05–2.45 Å
O ×9 at 0.4759 0.7232 0.7571; neighbours 1 Pb at 2.18 Å, 3 Bi at 2.25–2.91 Å
O ×9 at 0.0179 0.6419 0.7556; neighbours 3 Bi at 2.08–2.81 Å
O ×9 at 0.7925 0.5853 0.2150; neighbours 3 Bi at 2.15–2.30 Å
Volume 529.8 Å³ per formula unit, formation energy -3639 kJ/mol

### PbBi12O20
Space group I23 (No. 197), 66 atoms in the conventional cell
Cell: a = 10.186 Å
Bi ×24 at 0.8206 0.3241 0.5153; neighbours 5 O at 2.07–2.58 Å
Pb ×2 at 0.0000 0.0000 0.0000; neighbours 4 O at 2.05 Å
O ×24 at 0.7530 0.8652 0.5114; neighbours 3 Bi at 2.07–2.58 Å
O ×8 at 0.8836 0.8836 0.1164; neighbours 1 Pb at 2.05 Å, 3 Bi at 2.55 Å
O ×8 at 0.8130 0.1870 0.1870; neighbours 3 Bi at 2.22 Å
Volume 528.5 Å³ per formula unit, formation energy -3717 kJ/mol

### Pb2BiRh7O15
Space group Cmcm (No. 63), 200 atoms in the conventional cell
Cell: a = 17.908 Å, b = 10.312 Å, c = 13.027 Å
Bi ×8 at 0.6401 0.8571 0.2500; neighbours 4 O at 2.16–2.26 Å
Rh ×4 at 0.5000 0.0000 0.5000; neighbours 6 O at 2.03 Å
Rh ×8 at 0.6675 0.0000 0.5000; neighbours 6 O at 1.98–2.02 Å
Rh ×16 at 0.9163 0.2477 0.4993; neighbours 6 O at 1.99–2.03 Å
Rh ×8 at 0.7500 0.7500 0.5000; neighbours 6 O at 1.99–2.02 Å
Rh ×4 at 0.5000 0.5000 0.5000; neighbours 6 O at 2.00 Å
Rh ×16 at 0.6670 0.4994 0.3516; neighbours 6 O at 1.99–2.10 Å, 1 Rh at 2.65 Å
Pb ×4 at 0.0000 0.7581 0.2500; neighbours 4 O at 2.36–2.38 Å
Pb ×4 at 0.5000 0.6012 0.2500; neighbours 6 O at 2.38–2.59 Å
Pb ×8 at 0.8104 0.6931 0.2500; neighbours 7 O at 2.43–3.03 Å
O ×16 at 0.9159 0.5850 0.4202; neighbours 3 Rh at 2.02 Å
O ×8 at 0.5000 0.8312 0.4192; neighbours 3 Rh at 2.02 Å
O ×16 at 0.7549 0.5882 0.4165; neighbours 3 Rh at 1.98–2.01 Å, 1 Pb at 2.62 Å
O ×16 at 0.6668 0.3239 0.4159; neighbours 3 Rh at 1.99 Å, 1 Pb at 2.58 Å
O ×16 at 0.5790 0.5860 0.4158; neighbours 3 Rh at 1.99 Å, 1 Pb at 2.59 Å
O ×16 at 0.6672 0.8333 0.4187; neighbours 3 Rh at 2.02 Å, 1 Bi at 2.26 Å
O ×8 at 0.5000 0.3331 0.4214; neighbours 3 Rh at 2.00 Å, 1 Pb at 2.36 Å
O ×8 at 0.5890 0.4297 0.2500; neighbours 2 Rh at 2.06 Å, 3 Pb at 2.38–3.03 Å
O ×8 at 0.6744 0.6565 0.2500; neighbours 2 Rh at 2.10 Å, 1 Bi at 2.16 Å, 1 Pb at 2.46 Å
O ×8 at 0.7422 0.4107 0.2500; neighbours 2 Rh at 2.10 Å, 1 Bi at 2.18 Å, 1 Pb at 2.43 Å
Volume 300.7 Å³ per formula unit, formation energy -2315 kJ/mol

### Pb9BiTi10O30
Space group P1 (No. 1), 50 atoms in the conventional cell
Cell: a = 8.718 Å, b = 8.718 Å, c = 9.117 Å, α = 101.02 °, β = 112.49 °, γ = 90.00 °
Ti ×1 at 0.5955 0.0506 0.7296; neighbours 6 O at 1.77–2.37 Å
Ti ×1 at 0.9919 0.2460 0.7302; neighbours 6 O at 1.81–2.35 Å
Ti ×1 at 0.7908 0.1461 0.2301; neighbours 6 O at 1.77–2.36 Å
Ti ×1 at 0.1915 0.3464 0.2272; neighbours 6 O at 1.77–2.29 Å
Ti ×1 at 0.3881 0.4409 0.7292; neighbours 6 O at 1.77–2.37 Å
Ti ×1 at 0.7967 0.6422 0.7293; neighbours 6 O at 1.77–2.37 Å
Ti ×1 at 0.5917 0.5462 0.2286; neighbours 6 O at 1.76–2.35 Å
Ti ×1 at 0.1869 0.8498 0.7294; neighbours 6 O at 1.77–2.37 Å
Ti ×1 at 0.9924 0.7463 0.2285; neighbours 6 O at 1.76–2.35 Å
Ti ×1 at 0.3907 0.9436 0.2285; neighbours 6 O at 1.76–2.35 Å
Bi ×1 at 0.4111 0.7055 0.5281; neighbours 8 O at 2.25–2.83 Å
Pb ×1 at 0.0012 0.0041 0.0024; neighbours 8 O at 2.48–2.84 Å
Pb ×1 at 0.3982 0.2003 0.0024; neighbours 8 O at 2.47–2.83 Å
Pb ×1 at 0.1987 0.0984 0.4981; neighbours 8 O at 2.46–2.83 Å
Pb ×1 at 0.8034 0.4000 0.0024; neighbours 8 O at 2.47–2.82 Å
Pb ×1 at 0.5993 0.3014 0.4981; neighbours 8 O at 2.46–2.84 Å
Pb ×1 at 0.2003 0.5974 0.0015; neighbours 8 O at 2.47–2.83 Å
Pb ×1 at 0.0015 0.4990 0.4981; neighbours 8 O at 2.45–2.84 Å
Pb ×1 at 0.6017 0.8007 0.0027; neighbours 8 O at 2.48–2.80 Å
Pb ×1 at 0.7976 0.9003 0.4984; neighbours 8 O at 2.45–2.84 Å
O ×1 at 0.0820 0.0364 0.6879; neighbours 2 Ti at 1.90–2.02 Å, 2 Pb at 2.46–2.55 Å
O ×1 at 0.4755 0.2376 0.6888; neighbours 2 Ti at 1.95 Å, 2 Pb at 2.51 Å
O ×1 at 0.2764 0.1377 0.1906; neighbours 2 Ti at 1.98 Å, 2 Pb at 2.47 Å
O ×1 at 0.6780 0.0877 0.9439; neighbours 2 Ti at 1.77–2.36 Å, 4 Pb at 2.78–2.83 Å
O ×1 at 0.7738 0.1307 0.6881; neighbours 2 Ti at 1.90–2.02 Å, 2 Pb at 2.45–2.55 Å
O ×1 at 0.5765 0.0376 0.1908; neighbours 2 Ti at 1.97–1.99 Å, 2 Pb at 2.49–2.50 Å
O ×1 at 0.8684 0.4390 0.6883; neighbours 2 Ti at 1.90–2.02 Å, 2 Pb at 2.46–2.55 Å
O ×1 at 0.6759 0.3378 0.1904; neighbours 2 Ti at 1.97 Å, 2 Pb at 2.50 Å
O ×1 at 0.0795 0.2893 0.9494; neighbours 2 Ti at 1.81–2.29 Å, 4 Pb at 2.76–2.77 Å
O ×1 at 0.8775 0.1891 0.4448; neighbours 2 Ti at 1.77–2.35 Å, 4 Pb at 2.79 Å
O ×1 at 0.1765 0.3445 0.6881; neighbours 2 Ti at 1.90–2.02 Å, 2 Pb at 2.45–2.54 Å
O ×1 at 0.9757 0.2383 0.1910; neighbours 2 Ti at 1.98 Å, 2 Pb at 2.48 Å
O ×1 at 0.4773 0.4894 0.9433; neighbours 2 Ti at 1.77–2.35 Å, 4 Pb at 2.79–2.82 Å
O ×1 at 0.2795 0.6409 0.6804; neighbours 2 Ti at 2.03 Å, 1 Bi at 2.25 Å, 1 Pb at 2.51 Å
O ×1 at 0.2774 0.3912 0.4417; neighbours 2 Ti at 1.77–2.37 Å, 3 Pb at 2.77–2.83 Å, 1 Bi at 2.82 Å
O ×1 at 0.0751 0.5381 0.1885; neighbours 2 Ti at 1.97 Å, 2 Pb at 2.47 Å
O ×1 at 0.5673 0.5432 0.6801; neighbours 2 Ti at 2.03 Å, 1 Bi at 2.25 Å, 1 Pb at 2.51 Å
O ×1 at 0.3760 0.4378 0.1886; neighbours 2 Ti at 1.97 Å, 2 Pb at 2.47 Å
O ×1 at 0.6648 0.8312 0.6804; neighbours 2 Ti at 2.03 Å, 1 Bi at 2.26 Å, 1 Pb at 2.51 Å
O ×1 at 0.4756 0.7374 0.1882; neighbours 2 Ti at 1.97 Å, 2 Pb at 2.48–2.50 Å
O ×1 at 0.8759 0.6883 0.9435; neighbours 2 Ti at 1.77–2.35 Å, 4 Pb at 2.78–2.84 Å
O ×1 at 0.6746 0.5892 0.4422; neighbours 2 Ti at 1.76–2.37 Å, 3 Pb at 2.78–2.84 Å, 1 Bi at 2.83 Å
O ×1 at 0.9758 0.7379 0.6892; neighbours 2 Ti at 1.95 Å, 2 Pb at 2.51 Å
O ×1 at 0.7763 0.6382 0.1901; neighbours 2 Ti at 1.97 Å, 2 Pb at 2.49 Å
O ×1 at 0.0799 0.7879 0.4422; neighbours 2 Ti at 1.76–2.37 Å, 3 Pb at 2.78–2.84 Å, 1 Bi at 2.82 Å
O ×1 at 0.8764 0.9387 0.1908; neighbours 2 Ti at 1.98 Å, 2 Pb at 2.49 Å
O ×1 at 0.2786 0.8898 0.9435; neighbours 2 Ti at 1.77–2.35 Å, 4 Pb at 2.78–2.83 Å
O ×1 at 0.3770 0.9288 0.6804; neighbours 2 Ti at 2.03 Å, 1 Bi at 2.26 Å, 1 Pb at 2.52 Å
O ×1 at 0.1751 0.8376 0.1878; neighbours 2 Ti at 1.96 Å, 2 Pb at 2.50 Å
O ×1 at 0.4759 0.9850 0.4421; neighbours 2 Ti at 1.76–2.37 Å, 3 Pb at 2.78–2.84 Å, 1 Bi at 2.82 Å
Volume 626.4 Å³ per formula unit, formation energy -11778 kJ/mol

### Pb2Bi4Ti5O18
Space group Cc (No. 9), 116 atoms in the conventional cell
Cell: a = 5.503 Å, b = 48.622 Å, c = 5.492 Å, β = 91.56 °
Ti ×4 at 0.7185 0.6666 0.4874; neighbours 6 O at 1.79–2.17 Å
Ti ×4 at 0.7277 0.8337 0.4963; neighbours 6 O at 1.79–2.17 Å
Ti ×4 at 0.7366 0.5810 0.4954; neighbours 6 O at 1.76–2.34 Å
Ti ×4 at 0.7234 0.9189 0.4848; neighbours 6 O at 1.75–2.33 Å
Ti ×4 at 0.7197 0.7500 0.4955; neighbours 6 O at 1.76–2.18 Å
Bi ×4 at 0.2613 0.6178 0.4669; neighbours 6 O at 2.19–2.68 Å
Bi ×4 at 0.2620 0.7933 0.4555; neighbours 9 O at 2.19–2.91 Å
Bi ×4 at 0.3122 0.9743 0.4650; neighbours 6 O at 2.15–2.65 Å
Bi ×4 at 0.3108 0.5255 0.4877; neighbours 6 O at 2.17–2.90 Å
Pb ×4 at 0.2371 0.8773 0.4859; neighbours 10 O at 2.39–3.06 Å
Pb ×4 at 0.2360 0.7078 0.4804; neighbours 10 O at 2.46–2.94 Å
O ×4 at 0.9617 0.5903 0.7551; neighbours 2 Ti at 1.92–1.94 Å, 1 Pb at 2.39 Å, 1 Bi at 2.68 Å
O ×4 at 0.9571 0.9112 0.2424; neighbours 2 Ti at 1.91–2.11 Å, 1 Bi at 2.32 Å, 1 Pb at 2.60 Å
O ×4 at 0.9327 0.7524 0.7813; neighbours 2 Ti at 1.94 Å, 1 Pb at 2.48 Å, 1 Bi at 2.61 Å
O ×4 at 0.9424 0.7498 0.2712; neighbours 2 Ti at 1.76–2.18 Å, 2 Pb at 2.83 Å, 2 Bi at 2.88–2.91 Å
O ×4 at 0.0167 0.9995 0.7405; neighbours 4 Bi at 2.17–2.56 Å
O ×4 at 0.0196 0.5000 0.2293; neighbours 4 Bi at 2.15–2.45 Å
O ×4 at 0.9124 0.6682 0.8013; neighbours 2 Ti at 2.00 Å, 1 Bi at 2.22 Å, 1 Pb at 2.63 Å
O ×4 at 0.9246 0.8313 0.2421; neighbours 2 Ti at 1.79–2.17 Å, 1 Pb at 2.59 Å, 1 Bi at 2.85 Å
O ×4 at 0.9686 0.8256 0.7452; neighbours 2 Ti at 1.92 Å, 1 Pb at 2.46 Å, 1 Bi at 2.78 Å
O ×4 at 0.9694 0.6692 0.2879; neighbours 2 Ti at 1.79–2.17 Å, 2 Pb at 2.59–3.06 Å, 1 Bi at 2.80 Å
O ×4 at 0.7090 0.7096 0.5579; neighbours 2 Ti at 2.00–2.13 Å, 1 Bi at 2.20 Å, 2 Pb at 2.63–2.94 Å
O ×4 at 0.6579 0.7904 0.5018; neighbours 2 Ti at 1.99–2.14 Å, 1 Bi at 2.19 Å, 2 Pb at 2.65–2.91 Å
O ×4 at 0.7188 0.5450 0.5201; neighbours 1 Ti at 1.76 Å, 2 Bi at 2.44–2.65 Å
O ×4 at 0.7078 0.9549 0.4735; neighbours 1 Ti at 1.75 Å, 2 Bi at 2.37–2.90 Å
O ×4 at 0.9560 0.9134 0.7612; neighbours 2 Ti at 1.98–2.00 Å, 1 Bi at 2.19 Å, 1 Pb at 2.81 Å
O ×4 at 0.9722 0.5873 0.2567; neighbours 2 Ti at 1.89–2.08 Å, 1 Bi at 2.44 Å, 1 Pb at 2.60 Å
O ×4 at 0.6720 0.6286 0.4894; neighbours 2 Ti at 1.86–2.34 Å, 1 Bi at 2.32 Å, 2 Pb at 2.76–2.81 Å
O ×4 at 0.7204 0.8714 0.5424; neighbours 2 Ti at 1.85–2.33 Å, 1 Bi at 2.39 Å, 2 Pb at 2.68–2.88 Å
Volume 367.3 Å³ per formula unit, formation energy -6421 kJ/mol